Relaxed crystal structures (calculated, ±0.7 kcal/mol per atom)

LiMnF3
Space group C2/m (No. 12), 40 atoms in the conventional cell
Cell: a = 9.641 Å, b = 8.813 Å, c = 5.689 Å, β = 92.47 °
Li ×4 at 0.8354 0.5000 0.4024; neighbours 4 F at 1.79–1.92 Å
Li ×4 at 0.0000 0.6704 0.0000; neighbours 6 F at 1.91–2.31 Å
Mn ×4 at 0.7340 0.5000 0.8268; neighbours 6 F at 2.03–2.28 Å
Mn ×4 at 0.0000 0.8123 0.5000; neighbours 6 F at 2.08–2.17 Å
F ×4 at 0.6408 0.5000 0.4513; neighbours 1 Li at 1.91 Å, 3 Mn at 2.17–2.28 Å
F ×4 at 0.8769 0.5000 0.0989; neighbours 3 Li at 1.79–2.01 Å, 1 Mn at 2.03 Å
F ×8 at 0.9002 0.1798 0.1667; neighbours 1 Li at 1.91 Å, 2 Mn at 2.05–2.09 Å
F ×8 at 0.8763 0.3528 0.6454; neighbours 2 Li at 1.92–2.31 Å, 2 Mn at 2.08–2.18 Å
Volume 60.4 Å³ per formula unit, formation energy -346 kcal/mol

LiMnF3
Space group P2_13 (No. 198), 20 atoms in the conventional cell
Cell: a = 6.063 Å
Li ×4 at 0.5901 0.5901 0.5901; neighbours 6 F at 2.05–2.07 Å
Mn ×4 at 0.6418 0.1418 0.3582; neighbours 6 F at 2.07–2.14 Å
F ×12 at 0.0166 0.7316 0.1325; neighbours 2 Li at 2.05–2.07 Å, 2 Mn at 2.07–2.14 Å
Volume 55.7 Å³ per formula unit, formation energy -349 kcal/mol
Same arrangement of atoms: LiVF3

Li2Mn7F18
Space group P-1 (No. 2), 27 atoms in the conventional cell
Cell: a = 7.045 Å, b = 7.520 Å, c = 7.723 Å, α = 97.55 °, β = 92.38 °, γ = 117.80 °
Li ×2 at 0.3525 0.8313 0.5439; neighbours 4 F at 1.92–2.17 Å
Mn ×2 at 0.2270 0.8911 0.1731; neighbours 6 F at 2.06–2.23 Å
Mn ×1 at 0.0000 0.0000 0.5000; neighbours 6 F at 2.04–2.17 Å
Mn ×2 at 0.1851 0.3919 0.2123; neighbours 6 F at 1.84–2.15 Å
Mn ×2 at 0.3799 0.2641 0.8650; neighbours 6 F at 2.02–2.27 Å
F ×2 at 0.0798 0.7329 0.9211; neighbours 2 Mn at 1.84–2.09 Å
F ×2 at 0.1878 0.6592 0.3140; neighbours 1 Li at 2.00 Å, 2 Mn at 2.05–2.09 Å
F ×2 at 0.0605 0.2638 0.3991; neighbours 2 Mn at 1.86–2.09 Å
F ×2 at 0.0735 0.1493 0.7529; neighbours 3 Mn at 2.02–2.11 Å
F ×2 at 0.3108 0.5070 0.0106; neighbours 3 Mn at 1.93–2.27 Å
F ×2 at 0.5497 0.9692 0.2027; neighbours 2 Mn at 2.05 Å, 1 Li at 2.17 Å
F ×2 at 0.4691 0.5294 0.3141; neighbours 2 Mn at 1.85–2.15 Å
F ×2 at 0.2635 0.1612 0.0978; neighbours 3 Mn at 2.09–2.15 Å
F ×2 at 0.6798 0.9563 0.5459; neighbours 2 Li at 1.92–2.04 Å, 2 Mn at 2.17–2.23 Å
Volume 356.3 Å³ per formula unit, formation energy -1790 kcal/mol

LiMnF4
Space group Pbcn (No. 60), 24 atoms in the conventional cell
Cell: a = 4.472 Å, b = 11.212 Å, c = 5.216 Å
Li ×4 at 0.5000 0.6703 0.2500; neighbours 6 F at 1.98–2.21 Å
Mn ×4 at 0.5000 0.9258 0.2500; neighbours 6 F at 1.81–2.13 Å
F ×8 at 0.7345 0.9527 0.6012; neighbours 2 Mn at 1.89–2.13 Å, 1 Li at 1.98 Å
F ×8 at 0.7246 0.8112 0.1001; neighbours 1 Mn at 1.81 Å, 2 Li at 2.03–2.21 Å
Volume 65.4 Å³ per formula unit, formation energy -398 kcal/mol

LiMn2F5
Space group C2/c (No. 15), 96 atoms in the conventional cell
Cell: a = 11.280 Å, b = 10.521 Å, c = 10.719 Å, β = 92.30 °
Li ×8 at 0.1674 0.8886 0.5536; neighbours 4 F at 1.83–1.93 Å
Li ×4 at 0.5000 0.1536 0.7500; neighbours 4 F at 1.86–1.89 Å
Mn ×8 at 0.1501 0.8607 0.9353; neighbours 6 F at 2.05–2.30 Å
Mn ×8 at 0.3173 0.6848 0.7485; neighbours 6 F at 2.05–2.30 Å
Mn ×8 at 0.4830 0.8616 0.5619; neighbours 6 F at 2.05–2.28 Å
F ×8 at 0.1579 0.0535 0.6121; neighbours 1 Li at 1.85 Å, 2 Mn at 2.05–2.10 Å
F ×8 at 0.1749 0.0465 0.8852; neighbours 1 Li at 1.93 Å, 2 Mn at 2.05 Å
F ×8 at 0.3108 0.8226 0.6066; neighbours 1 Li at 1.83 Å, 2 Mn at 2.06–2.10 Å
F ×8 at 0.3336 0.8068 0.9268; neighbours 4 Mn at 2.15–2.30 Å
F ×8 at 0.3554 0.2404 0.7185; neighbours 1 Li at 1.89 Å, 2 Mn at 2.08 Å
F ×8 at 0.4763 0.3077 0.9579; neighbours 1 Li at 1.83 Å, 2 Mn at 2.06–2.10 Å
F ×8 at 0.4850 0.0468 0.8867; neighbours 1 Li at 1.86 Å, 2 Mn at 2.05–2.11 Å
F ×4 at 0.5000 0.7599 0.7500; neighbours 4 Mn at 2.21–2.28 Å
Volume 105.9 Å³ per formula unit, formation energy -553 kcal/mol

LiMnF4
Space group P-1 (No. 2), 36 atoms in the conventional cell
Cell: a = 6.165 Å, b = 8.170 Å, c = 9.750 Å, α = 106.67 °, β = 100.93 °, γ = 96.12 °
Li ×2 at 0.9919 0.1071 0.2901; neighbours 5 F at 1.86–2.27 Å
Li ×2 at 0.1127 0.6556 0.3473; neighbours 4 F at 1.89–2.00 Å
Li ×2 at 0.4671 0.7016 0.8805; neighbours 4 F at 1.79–1.88 Å
Mn ×2 at 0.0355 0.6930 0.9969; neighbours 6 F at 1.77–2.16 Å
Mn ×2 at 0.3768 0.3522 0.5536; neighbours 6 F at 1.79–2.21 Å
Mn ×2 at 0.4455 0.9492 0.2435; neighbours 6 F at 1.77–2.21 Å
F ×2 at 0.0546 0.7605 0.8359; neighbours 1 Mn at 1.83 Å, 1 Li at 1.86 Å
F ×2 at 0.9270 0.7274 0.4805; neighbours 1 Mn at 1.85 Å, 2 Li at 1.90–2.19 Å
F ×2 at 0.0205 0.5753 0.1394; neighbours 1 Li at 1.89 Å, 2 Mn at 1.91–2.16 Å
F ×2 at 0.1271 0.9234 0.1800; neighbours 2 Mn at 1.91–2.12 Å, 1 Li at 1.94 Å
F ×2 at 0.2557 0.0270 0.6838; neighbours 1 Mn at 1.81 Å, 1 Li at 1.88 Å
F ×2 at 0.3675 0.5019 0.7262; neighbours 1 Mn at 1.79 Å, 1 Li at 1.83 Å
F ×2 at 0.5054 0.9173 0.8660; neighbours 1 Mn at 1.77 Å, 1 Li at 1.80 Å
F ×2 at 0.3680 0.1814 0.3824; neighbours 2 Mn at 1.83–2.15 Å, 1 Li at 2.27 Å
F ×2 at 0.3265 0.5401 0.4366; neighbours 2 Mn at 1.92–2.17 Å, 1 Li at 1.92 Å
F ×2 at 0.3981 0.8017 0.3536; neighbours 2 Mn at 1.86–2.21 Å, 1 Li at 2.00 Å
F ×2 at 0.3469 0.7162 0.0462; neighbours 2 Mn at 1.86–2.21 Å, 1 Li at 1.88 Å
F ×2 at 0.2561 0.3062 0.0274; neighbours 1 Mn at 1.77 Å, 1 Li at 1.79 Å
Volume 75.8 Å³ per formula unit, formation energy -396 kcal/mol

LiMn2F5
Space group Pna2_1 (No. 33), 32 atoms in the conventional cell
Cell: a = 7.233 Å, b = 5.115 Å, c = 9.719 Å
Li ×4 at 0.0914 0.7347 0.4886; neighbours 6 F at 1.93–2.35 Å
Mn ×4 at 0.9399 0.2365 0.6293; neighbours 6 F at 2.07–2.17 Å
Mn ×4 at 0.2851 0.2827 0.3196; neighbours 6 F at 2.09–2.29 Å
F ×4 at 0.0142 0.3898 0.4285; neighbours 1 Li at 1.94 Å, 3 Mn at 2.16–2.29 Å
F ×4 at 0.0435 0.6055 0.6719; neighbours 1 Li at 1.93 Å, 2 Mn at 2.07–2.10 Å
F ×4 at 0.1547 0.0470 0.9874; neighbours 2 Li at 2.07–2.10 Å, 2 Mn at 2.12–2.16 Å
F ×4 at 0.1388 0.9307 0.3163; neighbours 1 Li at 1.98 Å, 2 Mn at 2.09 Å
F ×4 at 0.1939 0.0506 0.6471; neighbours 3 Mn at 2.08–2.17 Å, 1 Li at 2.35 Å
Volume 89.9 Å³ per formula unit, formation energy -549 kcal/mol

LiMn2F5
Space group P-1 (No. 2), 32 atoms in the conventional cell
Cell: a = 6.357 Å, b = 7.735 Å, c = 8.722 Å, α = 105.94 °, β = 91.91 °, γ = 100.98 °
Li ×2 at 0.7788 0.2091 0.4466; neighbours 4 F at 1.86 Å
Li ×2 at 0.3322 0.2190 0.1595; neighbours 4 F at 1.84–1.88 Å
Mn ×2 at 0.5442 0.1896 0.7955; neighbours 6 F at 2.04–2.24 Å
Mn ×2 at 0.0339 0.1416 0.7874; neighbours 6 F at 2.03–2.24 Å
Mn ×2 at 0.3157 0.3754 0.5604; neighbours 6 F at 2.03–2.23 Å
Mn ×2 at 0.8714 0.3899 0.1257; neighbours 6 F at 2.02–2.29 Å
F ×2 at 0.7314 0.9902 0.7674; neighbours 1 Li at 1.88 Å, 2 Mn at 2.03–2.09 Å
F ×2 at 0.2624 0.9884 0.7390; neighbours 1 Li at 1.87 Å, 2 Mn at 2.03–2.08 Å
F ×2 at 0.5439 0.2127 0.5676; neighbours 1 Li at 1.86 Å, 2 Mn at 2.04–2.10 Å
F ×2 at 0.8684 0.3773 0.8677; neighbours 4 Mn at 2.19–2.24 Å
F ×2 at 0.0253 0.1977 0.5618; neighbours 1 Li at 1.86 Å, 2 Mn at 2.08–2.13 Å
F ×2 at 0.3048 0.3712 0.8142; neighbours 4 Mn at 2.18–2.29 Å
F ×2 at 0.5661 0.2348 0.0393; neighbours 1 Li at 1.85 Å, 2 Mn at 2.05–2.07 Å
F ×2 at 0.8452 0.4062 0.3596; neighbours 1 Li at 1.87 Å, 2 Mn at 2.02–2.11 Å
F ×2 at 0.0748 0.2128 0.0430; neighbours 1 Li at 1.88 Å, 2 Mn at 2.06–2.14 Å
F ×2 at 0.3983 0.4082 0.3463; neighbours 1 Li at 1.84 Å, 2 Mn at 2.03–2.18 Å
Volume 100.8 Å³ per formula unit, formation energy -551 kcal/mol